Relaxed crystal structure (computed, ±5 kJ/mol per atom)

### AlMoN3
Space group P-1 (No. 2), 20 atoms in the conventional cell
Cell: a = 5.399 Å, b = 7.356 Å, c = 7.544 Å, α = 92.74 °, β = 98.91 °, γ = 104.32 °
Al ×2 at 0.3896 0.7197 0.7793
Al ×2 at 0.9490 0.6600 0.9802
Mo ×2 at 0.9666 0.9602 0.7209
Mo ×2 at 0.9877 0.6443 0.3725
N ×2 at 0.7429 0.7695 0.8235
N ×2 at 0.8676 0.8267 0.4697
N ×2 at 0.2647 0.9349 0.8176
N ×2 at 0.8293 0.4644 0.1226
N ×2 at 0.1132 0.8100 0.1922
N ×2 at 0.7566 0.3982 0.4566
Volume 71.4 Å³ per formula unit, formation energy -187 kJ/mol